Crystal structures (computed, from a machine-learned potential, ±0.05 eV per atom)

Li2Mg
Space group P-62m (No. 189), 6 atoms in the conventional cell
Cell: a = 5.323 Å, c = 5.076 Å
Li ×3 at 0.6655 0.0000 0.0000; neighbours 8 Li at 3.07–3.10 Å, 4 Mg at 3.10 Å
Li ×1 at 0.0000 0.0000 0.5000; neighbours 6 Mg at 3.07 Å, 6 Li at 3.10 Å
Mg ×2 at 0.6667 0.3333 0.5000; neighbours 3 Mg at 3.07 Å, 9 Li at 3.07–3.10 Å
Volume 62.3 Å³ per formula unit, formation energy -0.08 eV per formula unit
Same arrangement of atoms: MgY2, MgSn2, MgTi2

LiAg2Si
Space group P4/mmm (No. 123), 4 atoms in the conventional cell
Cell: a = 4.198 Å, c = 3.431 Å
Li ×1 at 0.0000 0.0000 0.0000; neighbours 8 Ag at 2.71 Å, 4 Si at 2.97 Å
Si ×1 at 0.5000 0.5000 0.0000; neighbours 8 Ag at 2.71 Å, 4 Li at 2.97 Å
Ag ×2 at 0.5000 0.0000 0.5000; neighbours 4 Si at 2.71 Å, 4 Li at 2.71 Å, 6 Ag at 2.97–3.43 Å
Volume 60.5 Å³ per formula unit, formation energy 0.04 eV per formula unit
Same arrangement of atoms: LiSc2In

Crystal structures (±0.05 eV/atom)

### MgV2O6
Space group C2/m (No. 12), 18 atoms in the conventional cell
Cell: a = 9.244 Å, b = 3.465 Å, c = 6.734 Å, β = 111.28 °
Mg ×2 at 0.5000 0.5000 0.0000
V ×4 at 0.3033 0.5000 0.3412
O ×4 at 0.3071 0.0000 0.4361
O ×4 at 0.0403 0.0000 0.7250
O ×4 at 0.1507 0.5000 0.1121
Volume 100.5 Å³ per formula unit, formation energy -2.561 eV/atom

### CeRuSi
Space group P4/nmm (No. 129), 6 atoms in the conventional cell, origin choice 2
Cell: a = 4.210 Å, c = 6.826 Å
Ce ×2 at 0.7500 0.7500 0.6781
Si ×2 at 0.7500 0.7500 0.1769
Ru ×2 at 0.2500 0.7500 0.0000
Volume 60.5 Å³ per formula unit, formation energy -0.815 eV/atom

### La3GaFeS7
Space group P6_3 (No. 173), 24 atoms in the conventional cell
Cell: a = 10.188 Å, c = 5.949 Å
La ×6 at 0.2345 0.8613 0.2222
Ga ×2 at 0.6667 0.3333 0.1409
Fe ×2 at 0.0000 0.0000 0.4953
S ×6 at 0.2331 0.1458 0.2515
S ×6 at 0.0983 0.5818 0.4936
S ×2 at 0.6667 0.3333 0.5142
Volume 267.5 Å³ per formula unit, formation energy -1.864 eV/atom